Relaxed crystal structures (computed, machine-learned potential, ±5 kJ/mol per atom)

Li7VGeO8
Space group Pm (No. 6), 34 atoms in the conventional cell
Cell: a = 5.291 Å, b = 6.291 Å, c = 10.638 Å, β = 90.93 °
Li ×1 at 0.3326 0.0000 0.9238; neighbours 4 O at 1.96–2.02 Å
Li ×2 at 0.6979 0.2499 0.8242; neighbours 4 O at 1.85–2.17 Å
Li ×2 at 0.1709 0.7709 0.6621; neighbours 4 O at 1.91–2.06 Å
Li ×1 at 0.7907 0.5000 0.5862; neighbours 4 O at 1.88–2.23 Å
Li ×1 at 0.1683 0.0000 0.4319; neighbours 4 O at 1.88–2.09 Å
Li ×2 at 0.8085 0.2479 0.3475; neighbours 4 O at 1.80–2.13 Å
Li ×2 at 0.4114 0.7981 0.1849; neighbours 4 O at 1.78–2.30 Å
Li ×2 at 0.0653 0.3110 0.1642; neighbours 4 O at 1.79–2.17 Å
Li ×1 at 0.6511 0.5000 0.0658; neighbours 4 O at 1.95–2.01 Å
V ×1 at 0.1773 0.5000 0.9151; neighbours 4 O at 1.69–1.80 Å
V ×1 at 0.3183 0.5000 0.4087; neighbours 4 O at 1.67–1.75 Å
Ge ×1 at 0.6809 0.0000 0.5855; neighbours 4 O at 1.75 Å
Ge ×1 at 0.8365 0.0000 0.0749; neighbours 4 O at 1.71–1.78 Å
O ×1 at 0.7038 0.0000 0.9277; neighbours 1 Ge at 1.71 Å, 3 Li at 1.92–1.96 Å
O ×1 at 0.8532 0.5000 0.9144; neighbours 1 V at 1.72 Å, 3 Li at 1.95–2.01 Å
O ×2 at 0.2918 0.2817 0.8437; neighbours 1 V at 1.69 Å, 3 Li at 1.98–2.17 Å
O ×2 at 0.8021 0.7720 0.6598; neighbours 1 Ge at 1.75 Å, 3 Li at 1.85–1.95 Å
O ×1 at 0.3487 0.0000 0.5860; neighbours 1 Ge at 1.76 Å, 3 Li at 1.88–1.91 Å
O ×1 at 0.2068 0.5000 0.5542; neighbours 1 V at 1.67 Å, 3 Li at 2.06–2.23 Å
O ×1 at 0.7958 0.0000 0.4313; neighbours 1 Ge at 1.76 Å, 3 Li at 1.80–1.97 Å
O ×1 at 0.6420 0.5000 0.4087; neighbours 1 V at 1.71 Å, 3 Li at 1.93–2.03 Å
O ×2 at 0.2061 0.2780 0.3262; neighbours 1 V at 1.75 Å, 4 Li at 1.88–2.13 Å
O ×2 at 0.7415 0.7691 0.1577; neighbours 1 Ge at 1.78 Å, 4 Li at 1.78–2.05 Å
O ×1 at 0.1722 0.0000 0.0944; neighbours 1 Ge at 1.78 Å, 5 Li at 2.02–2.17 Å
O ×1 at 0.2780 0.5000 0.0772; neighbours 1 V at 1.80 Å, 5 Li at 1.89–2.30 Å
Volume 177.0 Å³ per formula unit, formation energy -3806 kJ/mol

---

Li3V2Ge3O12
Space group Ia-3 (No. 206), 160 atoms in the conventional cell
Cell: a = 11.872 Å
Li ×24 at 0.5000 0.2500 0.3720; neighbours 8 O at 2.28–2.45 Å
V ×8 at 0.2500 0.2500 0.7500; neighbours 6 O at 1.91 Å
V ×8 at 0.5000 0.5000 0.5000; neighbours 6 O at 1.86 Å
Ge ×24 at 0.8747 0.5000 0.7500; neighbours 4 O at 1.73–1.76 Å
O ×48 at 0.3019 0.2168 0.3987; neighbours 1 Ge at 1.73 Å, 1 V at 1.91 Å, 2 Li at 2.28–2.41 Å
O ×48 at 0.3534 0.5304 0.4533; neighbours 1 Ge at 1.76 Å, 1 V at 1.86 Å, 2 Li at 2.31–2.45 Å
Volume 209.1 Å³ per formula unit, formation energy -4134 kJ/mol
Same arrangement of atoms: Na3V2Ge3O12

---

LiV4Ge4O16
Space group P1 (No. 1), 25 atoms in the conventional cell
Cell: a = 4.345 Å, b = 4.630 Å, c = 11.314 Å, α = 90.05 °, β = 90.45 °, γ = 90.25 °
Li ×1 at 0.5007 0.7413 0.5636; neighbours 6 O at 1.84–2.03 Å
V ×1 at 0.0019 0.2375 0.4336; neighbours 6 O at 1.87–2.02 Å, 2 V at 2.64–2.85 Å
V ×1 at 0.4984 0.2495 0.9317; neighbours 6 O at 1.85–2.01 Å, 2 V at 2.79 Å
V ×1 at 0.5007 0.7508 0.0696; neighbours 6 O at 1.86–2.02 Å, 2 V at 2.79 Å
V ×1 at 0.9992 0.7648 0.5639; neighbours 6 O at 1.87–1.98 Å, 2 V at 2.64–2.85 Å
Ge ×1 at 0.0048 0.2514 0.1803; neighbours 6 O at 1.90–1.94 Å
Ge ×1 at 0.5035 0.7424 0.3173; neighbours 6 O at 1.87–1.95 Å
Ge ×1 at 0.4950 0.2550 0.6845; neighbours 6 O at 1.87–1.93 Å
Ge ×1 at 0.9941 0.7486 0.8200; neighbours 6 O at 1.89–1.96 Å
O ×1 at 0.2335 0.9187 0.6911; neighbours 1 V at 1.89 Å, 2 Ge at 1.93–1.96 Å, 1 Li at 2.03 Å
O ×1 at 0.2495 0.4193 0.5657; neighbours 1 Li at 1.84 Å, 1 Ge at 1.87 Å, 2 V at 1.94–2.02 Å
O ×1 at 0.2484 0.9244 0.9366; neighbours 2 V at 1.85–2.02 Å, 1 Ge at 1.90 Å
O ×1 at 0.2681 0.9164 0.4371; neighbours 1 Ge at 1.89 Å, 2 V at 1.89–1.98 Å, 1 Li at 1.93 Å
O ×1 at 0.2642 0.4205 0.8090; neighbours 1 V at 1.89 Å, 2 Ge at 1.90–1.93 Å
O ×1 at 0.2744 0.9195 0.1914; neighbours 1 V at 1.87 Å, 2 Ge at 1.92–1.94 Å
O ×1 at 0.2293 0.4198 0.3075; neighbours 2 Ge at 1.90 Å, 1 V at 1.93 Å
O ×1 at 0.2493 0.4241 0.0615; neighbours 2 V at 1.86–2.00 Å, 1 Ge at 1.90 Å
O ×1 at 0.7485 0.5761 0.9373; neighbours 2 V at 1.86–2.02 Å, 1 Ge at 1.89 Å
O ×1 at 0.7600 0.5853 0.6912; neighbours 2 Ge at 1.91 Å, 1 Li at 1.96 Å, 1 V at 1.97 Å
O ×1 at 0.7299 0.0822 0.8086; neighbours 1 V at 1.89 Å, 2 Ge at 1.91–1.93 Å
O ×1 at 0.7307 0.5786 0.1911; neighbours 1 V at 1.87 Å, 2 Ge at 1.90–1.94 Å
O ×1 at 0.7393 0.0848 0.5654; neighbours 2 V at 1.87–2.01 Å, 1 Li at 1.89 Å, 1 Ge at 1.90 Å
O ×1 at 0.7526 0.0759 0.0621; neighbours 2 V at 1.86–2.01 Å, 1 Ge at 1.90 Å
O ×1 at 0.7464 0.5862 0.4388; neighbours 1 Ge at 1.87 Å, 1 Li at 1.92 Å, 2 V at 1.96 Å
O ×1 at 0.7775 0.0772 0.3077; neighbours 1 V at 1.87 Å, 2 Ge at 1.93–1.95 Å
Volume 227.6 Å³ per formula unit, formation energy -5110 kJ/mol

---

Li2VGeO5
Space group P4/nmm (No. 129), 18 atoms in the conventional cell, origin choice 2
Cell: a = 6.508 Å, c = 4.461 Å
Li ×4 at 0.5000 0.0000 0.0000; neighbours 4 O at 2.02 Å
V ×2 at 0.7500 0.7500 0.4019; neighbours 5 O at 1.63–1.96 Å
Ge ×2 at 0.2500 0.7500 0.5000; neighbours 4 O at 1.74 Å
O ×2 at 0.7500 0.7500 0.7676; neighbours 1 V at 1.63 Å
O ×8 at 0.4642 0.7500 0.2650; neighbours 1 Ge at 1.74 Å, 1 V at 1.96 Å, 2 Li at 2.02 Å
Volume 94.5 Å³ per formula unit, formation energy -2056 kJ/mol
Same arrangement of atoms: Li2TiVO5, Li2CoVO5

---

Li10Zn3Ge4O16
Space group P1 (No. 1), 33 atoms in the conventional cell
Cell: a = 5.155 Å, b = 6.288 Å, c = 10.788 Å, α = 90.06 °, β = 90.32 °, γ = 90.02 °
Li ×1 at 0.3300 0.7793 0.9056; neighbours 4 O at 1.87–2.04 Å
Li ×1 at 0.7018 0.5331 0.8163; neighbours 4 O at 1.92–2.00 Å
Li ×1 at 0.8196 0.2782 0.5573; neighbours 4 O at 1.93–2.04 Å
Li ×1 at 0.1981 0.0299 0.6453; neighbours 4 O at 1.93–2.00 Å
Li ×1 at 0.8180 0.0350 0.3204; neighbours 4 O at 1.85–2.06 Å
Li ×1 at 0.2094 0.7998 0.3970; neighbours 4 O at 1.96–2.05 Å
Li ×1 at 0.3880 0.0053 0.1448; neighbours 4 O at 1.89–2.07 Å
Li ×1 at 0.3483 0.5536 0.1421; neighbours 4 O at 1.86–1.99 Å
Li ×1 at 0.6693 0.2979 0.0475; neighbours 4 O at 1.90–2.02 Å
Li ×1 at 0.0485 0.2209 0.1680; neighbours 3 O at 1.86–1.96 Å
Zn ×1 at 0.6966 0.0397 0.8143; neighbours 4 O at 1.94–2.00 Å
Zn ×1 at 0.1996 0.5366 0.6479; neighbours 4 O at 1.94–2.01 Å
Zn ×1 at 0.8246 0.5399 0.3153; neighbours 4 O at 1.93–2.01 Å
Ge ×1 at 0.1954 0.2831 0.8970; neighbours 4 O at 1.74–1.76 Å
Ge ×1 at 0.6966 0.7832 0.5679; neighbours 4 O at 1.74 Å
Ge ×1 at 0.3290 0.2857 0.3914; neighbours 4 O at 1.74–1.76 Å
Ge ×1 at 0.8592 0.7946 0.0654; neighbours 4 O at 1.73–1.79 Å
O ×1 at 0.7248 0.7848 0.9160; neighbours 1 Ge at 1.75 Å, 2 Li at 1.92–2.04 Å, 1 Zn at 1.95 Å
O ×1 at 0.8542 0.2866 0.8931; neighbours 1 Ge at 1.76 Å, 2 Li at 1.92 Å, 1 Zn at 1.94 Å
O ×1 at 0.3094 0.0584 0.8172; neighbours 1 Ge at 1.76 Å, 2 Li at 1.95–2.00 Å, 1 Zn at 2.00 Å
O ×1 at 0.3142 0.5076 0.8184; neighbours 1 Ge at 1.76 Å, 1 Zn at 1.94 Å, 2 Li at 1.95–2.00 Å
O ×1 at 0.8112 0.5561 0.6440; neighbours 1 Ge at 1.75 Å, 2 Li at 1.95–1.98 Å, 1 Zn at 2.01 Å
O ×1 at 0.8100 0.0106 0.6441; neighbours 1 Ge at 1.75 Å, 2 Li at 1.93–2.00 Å, 1 Zn at 1.94 Å
O ×1 at 0.3558 0.7819 0.5653; neighbours 1 Ge at 1.76 Å, 1 Zn at 1.96 Å, 2 Li at 1.96 Å
O ×1 at 0.2144 0.2811 0.5432; neighbours 1 Ge at 1.74 Å, 2 Li at 1.93–2.04 Å, 1 Zn at 1.96 Å
O ×1 at 0.6709 0.2900 0.3922; neighbours 1 Ge at 1.76 Å, 2 Li at 1.94 Å, 1 Zn at 1.95 Å
O ×1 at 0.8134 0.7920 0.4166; neighbours 1 Ge at 1.74 Å, 2 Li at 1.85–2.05 Å, 1 Zn at 1.93 Å
O ×1 at 0.2142 0.0697 0.3057; neighbours 1 Ge at 1.74 Å, 4 Li at 1.96–2.06 Å
O ×1 at 0.2134 0.5112 0.3113; neighbours 1 Ge at 1.76 Å, 2 Li at 1.97–2.04 Å, 1 Zn at 2.01 Å
O ×1 at 0.7338 0.5649 0.1415; neighbours 1 Ge at 1.79 Å, 1 Zn at 1.94 Å, 2 Li at 1.99 Å
O ×1 at 0.7573 0.0289 0.1413; neighbours 1 Ge at 1.77 Å, 4 Li at 1.91–2.02 Å
O ×1 at 0.1945 0.7874 0.0659; neighbours 1 Ge at 1.73 Å, 3 Li at 1.86–1.89 Å
O ×1 at 0.3007 0.2833 0.0508; neighbours 1 Ge at 1.74 Å, 4 Li at 1.86–2.07 Å
Volume 349.7 Å³ per formula unit, formation energy -7019 kJ/mol

---

Li2Zn3Ge6O16
Space group P2_1 (No. 4), 54 atoms in the conventional cell
Cell: a = 8.164 Å, b = 8.162 Å, c = 8.174 Å, β = 90.14 °
Li ×2 at 0.6233 0.6239 0.6233; neighbours 6 O at 2.09–2.11 Å
Li ×2 at 0.2510 0.7525 0.4996; neighbours 4 O at 1.91–1.96 Å
Zn ×2 at 0.0030 0.0013 0.2497; neighbours 4 O at 1.94–1.98 Å
Zn ×2 at 0.5020 0.4966 0.2540; neighbours 4 O at 1.94–1.98 Å
Zn ×2 at 0.2468 0.2481 0.0040; neighbours 4 O at 1.93–1.97 Å
Ge ×2 at 0.1209 0.6253 0.1245; neighbours 6 O at 1.82–1.99 Å, 2 Ge at 2.87 Å
Ge ×2 at 0.6304 0.1299 0.1300; neighbours 6 O at 1.81–1.99 Å, 1 Ge at 2.88 Å
Ge ×2 at 0.3726 0.8762 0.1262; neighbours 6 O at 1.82–1.98 Å
Ge ×2 at 0.1256 0.1181 0.6265; neighbours 6 O at 1.80–2.00 Å, 2 Ge at 2.80–2.87 Å
Ge ×2 at 0.3776 0.3782 0.6236; neighbours 6 O at 1.81–1.96 Å, 1 Ge at 2.88 Å
Ge ×2 at 0.8821 0.8757 0.6270; neighbours 6 O at 1.82–1.97 Å, 2 Ge at 2.80–2.88 Å
O ×2 at 0.3949 0.1003 0.1203; neighbours 2 Ge at 1.84–1.94 Å, 1 Zn at 1.95 Å, 1 Li at 2.11 Å
O ×2 at 0.3645 0.6375 0.1114; neighbours 3 Ge at 1.95–1.99 Å, 1 Zn at 1.98 Å
O ×2 at 0.8555 0.1108 0.0974; neighbours 2 Ge at 1.83–1.86 Å, 1 Zn at 1.95 Å
O ×2 at 0.8995 0.6387 0.1458; neighbours 2 Ge at 1.82–1.88 Å, 1 Zn at 1.93 Å
O ×2 at 0.1395 0.3969 0.1524; neighbours 2 Ge at 1.82–1.88 Å, 1 Zn at 1.93 Å
O ×2 at 0.1517 0.8536 0.1373; neighbours 2 Ge at 1.82–1.88 Å, 1 Zn at 1.94 Å
O ×2 at 0.6106 0.3499 0.1023; neighbours 2 Ge at 1.82–1.89 Å, 1 Zn at 1.94 Å
O ×2 at 0.6143 0.8869 0.1364; neighbours 3 Ge at 1.96–1.99 Å, 1 Zn at 1.97 Å
O ×2 at 0.1400 0.3620 0.6133; neighbours 3 Ge at 1.95–2.00 Å, 1 Zn at 1.98 Å
O ×2 at 0.1049 0.8998 0.6073; neighbours 2 Ge at 1.80–1.84 Å, 1 Li at 1.91 Å
O ×2 at 0.3502 0.1439 0.6300; neighbours 2 Ge at 1.85–1.93 Å, 1 Zn at 1.95 Å, 1 Li at 2.09 Å
O ×2 at 0.3682 0.6065 0.6495; neighbours 2 Ge at 1.81–1.88 Å, 2 Li at 1.96–2.10 Å
O ×2 at 0.5987 0.3692 0.6459; neighbours 2 Ge at 1.81–1.88 Å, 2 Li at 1.96–2.10 Å
O ×2 at 0.6446 0.8789 0.5996; neighbours 2 Ge at 1.83–1.95 Å, 1 Zn at 1.95 Å, 1 Li at 2.10 Å
O ×2 at 0.8879 0.1130 0.6372; neighbours 3 Ge at 1.94 Å, 1 Li at 1.96 Å
O ×2 at 0.8777 0.6513 0.6069; neighbours 2 Ge at 1.84–1.93 Å, 1 Zn at 1.95 Å, 1 Li at 2.09 Å
Volume 272.3 Å³ per formula unit, formation energy -5333 kJ/mol

---

Li5GeP3
Space group Cc (No. 9), 36 atoms in the conventional cell
Cell: a = 12.907 Å, b = 5.918 Å, c = 8.572 Å, β = 109.20 °
Li ×4 at 0.3452 0.7614 0.4252; neighbours 4 P at 2.50–2.59 Å, 1 Ge at 2.78 Å, 5 Li at 2.87–3.01 Å
Li ×4 at 0.3254 0.7448 0.9102; neighbours 4 P at 2.52–2.70 Å, 5 Li at 2.91–3.07 Å
Li ×4 at 0.0059 0.7433 0.7491; neighbours 4 P at 2.56–2.63 Å, 5 Li at 2.94–3.07 Å
Li ×4 at 0.4957 0.2611 0.2562; neighbours 4 P at 2.54–2.60 Å, 1 Ge at 2.78 Å, 5 Li at 2.85–2.99 Å
Li ×4 at 0.1699 0.2825 0.0627; neighbours 4 P at 2.50–2.62 Å, 1 Ge at 2.82 Å, 4 Li at 2.85–3.05 Å
Ge ×4 at 0.1690 0.1813 0.6353; neighbours 3 P at 2.24 Å, 3 Li at 2.78–2.82 Å
P ×4 at 0.0092 0.9910 0.0054; neighbours 1 Ge at 2.24 Å, 7 Li at 2.50–2.70 Å
P ×4 at 0.3292 0.0105 0.6602; neighbours 1 Ge at 2.25 Å, 7 Li at 2.56–2.67 Å
P ×4 at 0.1683 0.5270 0.3010; neighbours 1 Ge at 2.24 Å, 6 Li at 2.50–2.58 Å
Volume 154.6 Å³ per formula unit, formation energy -534 kJ/mol

---

Li10GeP2S12
Space group P1 (No. 1), 50 atoms in the conventional cell
Cell: a = 8.551 Å, b = 8.718 Å, c = 12.775 Å, α = 92.02 °, β = 90.18 °, γ = 90.07 °
Li ×1 at 0.9832 0.5171 0.9507; neighbours 5 S at 2.49–2.75 Å
Li ×1 at 0.9732 0.5130 0.4300; neighbours 6 S at 2.49–2.95 Å
Li ×1 at 0.5159 0.9682 0.5500; neighbours 6 S at 2.52–2.92 Å
Li ×1 at 0.4910 0.9980 0.0492; neighbours 6 S at 2.51–2.76 Å
Li ×1 at 0.2524 0.2791 0.1549; neighbours 4 S at 2.33–2.43 Å
Li ×1 at 0.7557 0.7517 0.2931; neighbours 4 S at 2.47–2.56 Å
Li ×1 at 0.2145 0.8190 0.7487; neighbours 4 S at 2.37–2.49 Å
Li ×1 at 0.2487 0.7437 0.2446; neighbours 6 S at 2.46–2.80 Å
Li ×1 at 0.7532 0.2229 0.3505; neighbours 4 S at 2.33–2.49 Å
Li ×1 at 0.4735 0.5145 0.7523; neighbours 4 S at 2.43–2.78 Å
Li ×1 at 0.2338 0.2277 0.3655; neighbours 4 S at 2.33–2.58 Å
Li ×1 at 0.7340 0.2535 0.8595; neighbours 4 S at 2.42–2.61 Å
Li ×1 at 0.2395 0.7580 0.0000; neighbours 4 S at 2.43–2.51 Å
Li ×1 at 0.7405 0.2639 0.1340; neighbours 4 S at 2.37–2.52 Å
Li ×1 at 0.7643 0.7371 0.6930; neighbours 4 S at 2.35–2.46 Å
Li ×1 at 0.2023 0.2540 0.9158; neighbours 4 S at 2.41–2.65 Å
Li ×1 at 0.7447 0.7615 0.0145; neighbours 4 S at 2.42–2.54 Å
Li ×1 at 0.2517 0.7251 0.4877; neighbours 4 S at 2.41–2.57 Å
Li ×1 at 0.7787 0.2202 0.6267; neighbours 4 S at 2.38–2.59 Å
Li ×1 at 0.2439 0.2192 0.6531; neighbours 4 S at 2.43–2.57 Å
Ge ×1 at 0.9964 0.4878 0.1822; neighbours 4 S at 2.20–2.23 Å
Ge ×1 at 0.5064 0.9891 0.8136; neighbours 4 S at 2.19–2.24 Å
P ×1 at 0.9957 0.9694 0.4999; neighbours 4 S at 2.01–2.05 Å
P ×1 at 0.4881 0.5103 0.9950; neighbours 4 S at 2.02–2.05 Å
P ×1 at 0.0049 0.4881 0.6853; neighbours 4 S at 2.04–2.06 Å
P ×1 at 0.4914 0.0064 0.3104; neighbours 4 S at 2.04 Å
S ×1 at 0.9892 0.1790 0.4365; neighbours 1 P at 2.02 Å, 3 Li at 2.33–2.92 Å
S ×1 at 0.0126 0.7936 0.3905; neighbours 1 P at 2.04 Å, 4 Li at 2.47–2.78 Å
S ×1 at 0.2957 0.5206 0.9000; neighbours 1 P at 2.05 Å, 4 Li at 2.43–2.75 Å
S ×1 at 0.6814 0.5280 0.9022; neighbours 1 P at 2.05 Å, 4 Li at 2.48–2.66 Å
S ×1 at 0.4854 0.6946 0.0976; neighbours 1 P at 2.04 Å, 4 Li at 2.51–2.79 Å
S ×1 at 0.4871 0.3071 0.0660; neighbours 1 P at 2.02 Å, 3 Li at 2.33–2.70 Å
S ×1 at 0.1962 0.9583 0.5876; neighbours 1 P at 2.05 Å, 4 Li at 2.41–2.78 Å
S ×1 at 0.8040 0.9518 0.5897; neighbours 1 P at 2.01 Å, 3 Li at 2.35–2.52 Å
S ×1 at 0.0020 0.2925 0.0646; neighbours 1 Ge at 2.23 Å, 4 Li at 2.42–2.58 Å
S ×1 at 0.0006 0.7090 0.1018; neighbours 1 Ge at 2.22 Å, 4 Li at 2.47–2.80 Å
S ×1 at 0.2068 0.4892 0.5990; neighbours 1 P at 2.05 Å, 3 Li at 2.50–2.95 Å
S ×1 at 0.8111 0.4967 0.5913; neighbours 1 P at 2.05 Å, 3 Li at 2.46–2.49 Å
S ×1 at 0.4911 0.7976 0.3785; neighbours 1 P at 2.04 Å, 4 Li at 2.54–2.71 Å
S ×1 at 0.4973 0.1809 0.4214; neighbours 1 P at 2.04 Å, 3 Li at 2.40–2.52 Å
S ×1 at 0.2830 0.9890 0.9031; neighbours 1 Ge at 2.23 Å, 4 Li at 2.41–2.57 Å
S ×1 at 0.7099 0.9937 0.9185; neighbours 1 Ge at 2.19 Å, 3 Li at 2.42–2.51 Å
S ×1 at 0.9922 0.6701 0.7894; neighbours 1 P at 2.04 Å, 3 Li at 2.37–2.50 Å
S ×1 at 0.9989 0.2839 0.7613; neighbours 1 P at 2.06 Å, 4 Li at 2.57–2.65 Å
S ×1 at 0.7811 0.4700 0.2741; neighbours 1 Ge at 2.20 Å, 4 Li at 2.41–2.59 Å
S ×1 at 0.2009 0.4747 0.2877; neighbours 1 Ge at 2.21 Å, 4 Li at 2.40–2.68 Å
S ×1 at 0.5172 0.2009 0.7202; neighbours 1 Ge at 2.24 Å, 5 Li at 2.49–2.92 Å
S ×1 at 0.4920 0.7901 0.7013; neighbours 1 Ge at 2.22 Å, 4 Li at 2.38–2.53 Å
S ×1 at 0.6891 0.0131 0.2203; neighbours 1 P at 2.05 Å, 4 Li at 2.49–2.76 Å
S ×1 at 0.2953 0.0241 0.2199; neighbours 1 P at 2.04 Å, 4 Li at 2.43–2.76 Å
Volume 475.9 Å³ per formula unit, formation energy -2728 kJ/mol